Relaxed crystal structures (calculated, from a machine-learned potential, ±3 kJ/mol per atom)

### MgSm2Mo2I8O30
Space group P1 (No. 1), 43 atoms in the conventional cell
Cell: a = 6.943 Å, b = 7.014 Å, c = 14.019 Å, α = 87.42 °, β = 88.70 °, γ = 64.70 °
Sm ×1 at 0.9241 0.4274 0.5640
Sm ×1 at 0.0755 0.5741 0.0497
Mg ×1 at 0.1897 0.5833 0.2880
Mo ×1 at 0.4048 0.7925 0.7249
Mo ×1 at 0.5918 0.2082 0.2217
I ×1 at 0.4782 0.7672 0.9672
I ×1 at 0.5275 0.2515 0.4721
I ×1 at 0.2423 0.3045 0.8082
I ×1 at 0.7282 0.7072 0.3169
I ×1 at 0.8427 0.9470 0.6842
I ×1 at 0.1553 0.0594 0.1965
I ×1 at 0.2418 0.8670 0.4727
I ×1 at 0.7700 0.1499 0.9404
O ×1 at 0.6021 0.7024 0.8501
O ×1 at 0.3904 0.3129 0.3550
O ×1 at 0.7147 0.6512 0.0385
O ×1 at 0.2921 0.3680 0.5431
O ×1 at 0.4028 0.5487 0.9812
O ×1 at 0.6028 0.4698 0.4671
O ×1 at 0.2371 0.0456 0.8217
O ×1 at 0.7485 0.9617 0.3195
O ×1 at 0.0738 0.4146 0.9091
O ×1 at 0.9410 0.5838 0.4023
O ×1 at 0.0441 0.4151 0.7168
O ×1 at 0.9211 0.6169 0.2194
O ×1 at 0.5664 0.9953 0.7053
O ×1 at 0.4399 0.9900 0.2118
O ×1 at 0.7680 0.1930 0.6166
O ×1 at 0.1946 0.8052 0.1559
O ×1 at 0.8971 0.7815 0.5817
O ×1 at 0.1103 0.2102 0.0858
O ×1 at 0.4851 0.9017 0.4597
O ×1 at 0.5344 0.1008 0.9517
O ×1 at 0.2390 0.8036 0.3463
O ×1 at 0.7650 0.1950 0.8136
O ×1 at 0.0474 0.1356 0.4559
O ×1 at 0.9770 0.8830 0.9548
O ×1 at 0.2170 0.9602 0.6352
O ×1 at 0.7522 0.0858 0.1271
O ×1 at 0.6025 0.6108 0.6563
O ×1 at 0.3437 0.4024 0.1750
O ×1 at 0.2611 0.6624 0.7739
O ×1 at 0.7216 0.3498 0.2649
Volume 616.6 Å³ per formula unit, formation energy -5080 kJ/mol

### NaMgNiIO6
Space group P312 (No. 149), 10 atoms in the conventional cell
Cell: a = 5.086 Å, c = 4.916 Å
Na ×1 at 0.6667 0.3333 0.0000
Mg ×1 at 0.0000 0.0000 0.0000
Ni ×1 at 0.0000 0.0000 0.5000
I ×1 at 0.3333 0.6667 0.5000
O ×6 at 0.6505 0.6970 0.7232
Volume 110.1 Å³ per formula unit, formation energy -1250 kJ/mol

### MgNb2I6O2
Space group C2 (No. 5), 22 atoms in the conventional cell
Cell: a = 14.885 Å, b = 3.950 Å, c = 12.648 Å, β = 125.10 °
Mg ×2 at 0.0000 0.0033 0.0000
Nb ×4 at 0.5943 0.4554 0.6503
I ×4 at 0.8454 0.5035 0.8135
I ×4 at 0.1234 0.0070 0.4534
I ×4 at 0.8801 0.0205 0.1120
O ×4 at 0.3964 0.0008 0.3454
Volume 304.3 Å³ per formula unit, formation energy -1365 kJ/mol

### MgNb4I4O8
Space group Pm (No. 6), 17 atoms in the conventional cell
Cell: a = 3.830 Å, b = 3.903 Å, c = 20.923 Å, β = 90.22 °
Mg ×1 at 0.0116 0.0000 0.8179
Nb ×1 at 0.5355 0.0000 0.9491
Nb ×1 at 0.0036 0.5000 0.5577
Nb ×1 at 0.4913 0.5000 0.0749
Nb ×1 at 0.9812 0.0000 0.4308
I ×1 at 0.0042 0.0000 0.6746
I ×1 at 0.9957 0.5000 0.3243
I ×1 at 0.4936 0.0000 0.1804
I ×1 at 0.5086 0.5000 0.7979
O ×1 at 0.4944 0.0000 0.4251
O ×1 at 0.5013 0.5000 0.5739
O ×1 at 0.0064 0.0000 0.9114
O ×1 at 0.9956 0.5000 0.4646
O ×1 at 0.0005 0.0000 0.5292
O ×1 at 0.5017 0.0000 0.0406
O ×1 at 0.9935 0.5000 0.0755
O ×1 at 0.4811 0.5000 0.9714
Volume 312.8 Å³ per formula unit, formation energy -3298 kJ/mol

### MgIO12
Space group P1 (No. 1), 28 atoms in the conventional cell
Cell: a = 5.708 Å, b = 8.038 Å, c = 10.812 Å, α = 100.90 °, β = 90.39 °, γ = 93.27 °
Mg ×1 at 0.5838 0.6129 0.0329
Mg ×1 at 0.0738 0.3763 0.5005
I ×1 at 0.1665 0.6958 0.9163
I ×1 at 0.6415 0.2946 0.3611
O ×1 at 0.2040 0.9305 0.4098
O ×1 at 0.6460 0.0657 0.9259
O ×1 at 0.1478 0.8740 0.8454
O ×1 at 0.5887 0.1198 0.2380
O ×1 at 0.9037 0.6247 0.9825
O ×1 at 0.3952 0.3633 0.4529
O ×1 at 0.3770 0.5352 0.8742
O ×1 at 0.8775 0.4563 0.3658
O ×1 at 0.9933 0.5463 0.7453
O ×1 at 0.4863 0.4472 0.2371
O ×1 at 0.3314 0.7768 0.0605
O ×1 at 0.7987 0.2080 0.4779
O ×1 at 0.1689 0.8257 0.4751
O ×1 at 0.5915 0.1849 0.8813
O ×1 at 0.1110 0.2590 0.0390
O ×1 at 0.6344 0.7714 0.6504
O ×1 at 0.6106 0.4290 0.1347
O ×1 at 0.1219 0.5683 0.6492
O ×1 at 0.7629 0.7794 0.2337
O ×1 at 0.1956 0.2017 0.6569
O ×1 at 0.6771 0.8013 0.3365
O ×1 at 0.0811 0.1736 0.7447
O ×1 at 0.0875 0.1658 0.1140
O ×1 at 0.6542 0.9123 0.6267
Volume 243.1 Å³ per formula unit, formation energy -475 kJ/mol

### MgI2O10
Space group Pc (No. 7), 26 atoms in the conventional cell
Cell: a = 7.616 Å, b = 6.747 Å, c = 8.222 Å, β = 112.61 °
Mg ×2 at 0.5747 0.2669 0.6515
I ×2 at 0.1184 0.4832 0.9204
I ×2 at 0.8932 0.9652 0.5419
O ×2 at 0.7521 0.2291 0.8968
O ×2 at 0.1675 0.7380 0.5511
O ×2 at 0.0892 0.3718 0.7126
O ×2 at 0.9356 0.8604 0.7528
O ×2 at 0.3540 0.5932 0.9862
O ×2 at 0.6942 0.1261 0.5194
O ×2 at 0.6524 0.4115 0.2459
O ×2 at 0.3364 0.9734 0.3402
O ×2 at 0.5668 0.7320 0.6701
O ×2 at 0.3654 0.0680 0.7106
Volume 195.0 Å³ per formula unit, formation energy -710 kJ/mol